Relaxed crystal structure (computed, ±0.04 eV per atom)

### Li2UO4
Space group Pnma (No. 62), 28 atoms in the conventional cell
Cell: a = 10.463 Å, b = 6.025 Å, c = 5.090 Å
Li ×4 at 0.0743 0.2500 0.5445
Li ×4 at 0.5000 0.5000 0.5000
U ×4 at 0.2620 0.2500 0.9891
O ×4 at 0.1038 0.2500 0.1804
O ×4 at 0.5879 0.7500 0.2219
O ×8 at 0.8370 0.5132 0.2644
Volume 80.2 Å³ per formula unit, formation energy -20.66 eV per formula unit